## Crystal structure (calculated, from a machine-learned potential, ±3 kJ/mol per atom)

BaMgCo2PrO6
Space group Cm (No. 8), 22 atoms in the conventional cell
Cell: a = 18.807 Å, b = 4.030 Å, c = 3.628 Å, β = 97.68 °
Ba ×2; neighbours 10 O at 2.71–3.02 Å
Pr ×2; neighbours 9 O at 2.33–2.88 Å
Mg ×2; neighbours 5 O at 1.96–2.10 Å
Co ×2; neighbours 5 O at 1.97–2.19 Å
Co ×2; neighbours 6 O at 1.81–2.12 Å
O ×2; neighbours 2 Mg at 2.01–2.10 Å, 2 Co at 2.03 Å, 2 Ba at 2.91–3.02 Å
O ×2; neighbours 2 Mg at 2.02 Å, 2 Co at 2.08–2.19 Å, 1 Pr at 2.61 Å
O ×2; neighbours 2 Co at 2.03 Å, 2 Pr at 2.33–2.45 Å, 2 Ba at 2.80–2.84 Å
O ×2; neighbours 2 Co at 1.81 Å, 2 Pr at 2.60 Å, 2 Ba at 2.89 Å
O ×2; neighbours 1 Mg at 1.96 Å, 1 Co at 2.12 Å, 4 Pr at 2.60–2.88 Å
O ×2; neighbours 2 Co at 1.97–2.11 Å, 4 Ba at 2.71 Å
Volume 136.2 Å³ per formula unit, formation energy -2537 kJ/mol